# Relaxed crystal structures (calculated, machine-learned potential, ±0.7 kcal/mol per atom)

### MgCu3NiSe4
Space group P-43m (No. 215), 9 atoms in the conventional cell
Cell: a = 5.658 Å
Mg ×1 at 0.0000 0.0000 0.0000; neighbours 4 Se at 2.52 Å
Cu ×3 at 0.5000 0.0000 0.5000; neighbours 4 Se at 2.43 Å
Ni ×1 at 0.5000 0.5000 0.5000; neighbours 4 Se at 2.38 Å
Se ×4 at 0.7425 0.7425 0.7425; neighbours 1 Ni at 2.38 Å, 3 Cu at 2.43 Å, 1 Mg at 2.52 Å
Volume 181.1 Å³ per formula unit, formation energy -84 kcal/mol
Same arrangement of atoms: TlCdCu3Se4, CdCu3AlSe4, SrCu3GaSe4, KCu3ZrSe4

### MgCuO2
Space group P2_1/m (No. 11), 16 atoms in the conventional cell
Cell: a = 7.397 Å, b = 2.850 Å, c = 7.406 Å, β = 99.74 °
Mg ×2 at 0.6862 0.7500 0.5660; neighbours 6 O at 2.03–2.18 Å
Mg ×2 at 0.9522 0.7500 0.3231; neighbours 6 O at 2.03–2.17 Å
Cu ×2 at 0.4112 0.7500 0.7920; neighbours 5 O at 1.96–2.33 Å
Cu ×2 at 0.8096 0.2500 0.9401; neighbours 4 O at 1.95–2.00 Å
O ×2 at 0.4700 0.7500 0.3260; neighbours 2 Cu at 1.96 Å, 3 Mg at 2.08–2.18 Å
O ×2 at 0.2753 0.2500 0.9051; neighbours 4 Cu at 2.00 Å, 1 Mg at 2.17 Å
O ×2 at 0.1710 0.7500 0.5446; neighbours 5 Mg at 2.03–2.10 Å, 1 Cu at 2.33 Å
O ×2 at 0.8996 0.7500 0.7983; neighbours 2 Cu at 1.95 Å, 3 Mg at 2.09–2.13 Å
Volume 38.5 Å³ per formula unit, formation energy -177 kcal/mol

### Mg2Cu2O5
Space group Ima2 (No. 46), 36 atoms in the conventional cell
Cell: a = 13.602 Å, b = 5.133 Å, c = 5.185 Å
Mg ×8 at 0.1184 0.9969 0.4691; neighbours 5 O at 1.98–2.19 Å
Cu ×4 at 0.5000 0.5000 0.5208; neighbours 6 O at 1.90–1.97 Å
Cu ×4 at 0.2500 0.0346 0.9435; neighbours 4 O at 1.90–1.95 Å
O ×8 at 0.4563 0.2335 0.7605; neighbours 2 Cu at 1.90–1.94 Å, 2 Mg at 2.03–2.19 Å
O ×8 at 0.1349 0.8731 0.0820; neighbours 2 Cu at 1.91–1.97 Å, 2 Mg at 2.00–2.12 Å
O ×4 at 0.2500 0.1204 0.5763; neighbours 2 Cu at 1.90–1.95 Å, 2 Mg at 1.98 Å
Volume 90.5 Å³ per formula unit, formation energy -301 kcal/mol

### MgCu2O2
Space group P2/m (No. 10), 5 atoms in the conventional cell
Cell: a = 5.316 Å, b = 2.997 Å, c = 5.748 Å, β = 116.94 °
Mg ×1 at 0.0000 0.0000 0.0000; neighbours 4 O at 1.98 Å
Cu ×1 at 0.5000 0.5000 0.5000; neighbours 2 O at 1.83 Å
Cu ×1 at 0.0000 0.5000 0.5000; neighbours 2 O at 1.83 Å
O ×2 at 0.8706 0.5000 0.7462; neighbours 2 Cu at 1.83 Å, 2 Mg at 1.98 Å
Volume 81.6 Å³ per formula unit, formation energy -163 kcal/mol

# Relaxed crystal structures (±0.03 eV per atom)

MgCu2O4
Space group P1 (No. 1), 42 atoms in the conventional cell
Cell: a = 5.801 Å, b = 5.850 Å, c = 14.267 Å, α = 88.61 °, β = 88.82 °, γ = 60.54 °
Mg ×1 at 0.6880 0.6549 0.0408; neighbours 4 O at 1.94–2.02 Å
Mg ×1 at 0.3302 0.3319 0.3327; neighbours 6 O at 2.02–2.08 Å
Mg ×1 at 0.6651 0.1602 0.1665; neighbours 6 O at 2.00–2.06 Å
Mg ×1 at 0.6695 0.6707 0.6665; neighbours 6 O at 2.02–2.06 Å
Mg ×1 at 0.0004 0.5013 0.5000; neighbours 6 O at 2.01–2.05 Å
Mg ×1 at 0.3347 0.8375 0.8337; neighbours 6 O at 2.02–2.06 Å
Cu ×1 at 0.1611 0.1628 0.1673; neighbours 6 O at 1.86–2.06 Å
Cu ×1 at 0.0186 0.9900 0.3804; neighbours 4 O at 1.89–1.93 Å
Cu ×1 at 0.9972 0.9989 0.0018; neighbours 6 O at 1.94–1.99 Å
Cu ×1 at 0.1647 0.6637 0.1672; neighbours 6 O at 1.86–2.04 Å
Cu ×1 at 0.5008 0.5011 0.4997; neighbours 6 O at 1.87–2.04 Å
Cu ×1 at 0.3596 0.3299 0.7100; neighbours 4 O at 1.87–1.92 Å
Cu ×1 at 0.4998 0.0012 0.4994; neighbours 6 O at 1.87–2.05 Å
Cu ×1 at 0.8361 0.8366 0.8324; neighbours 6 O at 1.89–2.01 Å
Cu ×1 at 0.6414 0.6725 0.2893; neighbours 4 O at 1.90–1.95 Å
Cu ×1 at 0.8348 0.3366 0.8330; neighbours 6 O at 1.85–2.27 Å
Cu ×1 at 0.9804 0.0120 0.6184; neighbours 4 O at 1.88–2.04 Å
Cu ×1 at 0.3161 0.3418 0.9572; neighbours 4 O at 1.88–1.94 Å
O ×1 at 0.8661 0.2924 0.0876; neighbours 2 Cu at 1.89–1.95 Å, 2 Mg at 1.95–2.00 Å
O ×1 at 0.0013 0.9739 0.2465; neighbours 3 Cu at 1.92–2.06 Å, 1 Mg at 2.06 Å
O ×1 at 0.8653 0.8334 0.0908; neighbours 2 Cu at 1.88–1.94 Å, 2 Mg at 1.94–2.01 Å
O ×1 at 0.3087 0.8560 0.0856; neighbours 3 Cu at 1.96–2.03 Å, 1 Mg at 2.02 Å
O ×1 at 0.2058 0.6353 0.4212; neighbours 2 Cu at 1.87–1.89 Å, 2 Mg at 2.02 Å
O ×1 at 0.0055 0.4758 0.2445; neighbours 3 Cu at 1.95–2.04 Å, 1 Mg at 2.08 Å
O ×1 at 0.3423 0.3142 0.5764; neighbours 3 Cu at 1.92–2.03 Å, 1 Mg at 2.05 Å
O ×1 at 0.4722 0.4977 0.2381; neighbours 2 Cu at 1.86–1.90 Å, 2 Mg at 2.02 Å
O ×1 at 0.1917 0.1660 0.4275; neighbours 2 Cu at 1.87–1.90 Å, 2 Mg at 2.01 Å
O ×1 at 0.3206 0.3516 0.0911; neighbours 3 Cu at 1.91–2.04 Å, 1 Mg at 2.06 Å
O ×1 at 0.6526 0.1920 0.4201; neighbours 3 Cu at 1.93–2.05 Å, 1 Mg at 2.06 Å
O ×1 at 0.4580 0.0266 0.2436; neighbours 2 Cu at 1.86–1.91 Å, 2 Mg at 2.02 Å
O ×1 at 0.5348 0.9790 0.7549; neighbours 2 Cu at 1.89 Å, 2 Mg at 2.03 Å
O ×1 at 0.3480 0.8097 0.5794; neighbours 3 Cu at 1.94–2.05 Å, 1 Mg at 2.06 Å
O ×1 at 0.8064 0.8381 0.5716; neighbours 2 Cu at 1.87–1.89 Å, 2 Mg at 2.02 Å
O ×1 at 0.5317 0.5016 0.7615; neighbours 2 Cu at 1.85–1.90 Å, 2 Mg at 2.02 Å
O ×1 at 0.6869 0.6483 0.9020; neighbours 2 Cu at 1.88–1.95 Å, 2 Mg at 1.98–2.04 Å
O ×1 at 0.6610 0.6870 0.4222; neighbours 3 Cu at 1.91–2.04 Å, 1 Mg at 2.05 Å
O ×1 at 0.0058 0.5391 0.7454; neighbours 3 Cu at 1.87–2.23 Å, 1 Mg at 2.06 Å
O ×1 at 0.7958 0.3660 0.5786; neighbours 2 Cu at 1.88 Å, 2 Mg at 2.02 Å
O ×1 at 0.6747 0.1261 0.9261; neighbours 4 Cu at 1.88–2.27 Å
O ×1 at 0.1304 0.1675 0.9113; neighbours 3 Cu at 1.88–1.97 Å, 1 Mg at 2.04 Å
O ×1 at 0.9840 0.0276 0.7613; neighbours 3 Cu at 1.89–2.04 Å, 1 Mg at 2.06 Å
O ×1 at 0.1317 0.7015 0.9159; neighbours 3 Cu at 1.92–1.97 Å, 1 Mg at 2.05 Å
Volume 70.2 Å³ per formula unit, formation energy -7.99 eV per formula unit

---

Mg3CuO4
Space group Pm-3m (No. 221), 8 atoms in the conventional cell
Cell: a = 4.183 Å
Mg ×3 at 0.5000 0.0000 0.0000; neighbours 6 O at 2.09 Å
Cu ×1 at 0.5000 0.5000 0.5000; neighbours 6 O at 2.09 Å
O ×3 at 0.0000 0.5000 0.5000; neighbours 2 Cu at 2.09 Å, 4 Mg at 2.09 Å
O ×1 at 0.0000 0.0000 0.0000; neighbours 6 Mg at 2.09 Å
Volume 73.2 Å³ per formula unit, formation energy -20.07 eV per formula unit